# CaSm4Tm4O12 polymorphs (computed, ±14 kJ/mol)

a) P1, 318.2 Å³ per formula unit, energy above the lowest 102.5 kJ/mol
   Ca: 5 O at 2.21–2.66 Å
   Sm: 6 to 7 O at 2.22–3.08 Å
   Tm: 5 to 6 O at 2.14–3.08 Å
   O: 1 to 3 Tm at 2.14–3.08 Å, 2 to 3 Sm at 2.22–3.08 Å, 0 to 1 Ca at 2.21–2.66 Å
b) Pm, 301.3 Å³ per formula unit, energy above the lowest 112.2 kJ/mol
   Ca: 6 O at 2.25–2.48 Å
   Sm: 6 to 8 O at 2.26–3.29 Å
   Tm: 5 to 7 O at 2.16–3.05 Å
   O: 1 to 4 Tm at 2.16–3.05 Å, 2 to 4 Sm at 2.26–3.29 Å, 0 to 1 Ca at 2.25–2.48 Å
c) P1, 312.0 Å³ per formula unit, energy above the lowest 0.0 kJ/mol
   Ca: 6 O at 2.26–2.77 Å
   Sm: 6 to 7 O at 2.28–3.09 Å
   Tm: 5 to 7 O at 2.13–3.11 Å
   O: 1 to 3 Tm at 2.13–3.11 Å, 2 to 3 Sm at 2.28–3.09 Å, 0 to 1 Ca at 2.26–2.77 Å
d) P1, 304.8 Å³ per formula unit, energy above the lowest 115.0 kJ/mol
   Ca: 5 O at 2.16–2.51 Å
   Sm: 6 to 8 O at 2.29–3.08 Å
   Tm: 6 O at 2.16–2.55 Å
   O: 2 Tm at 2.16–2.55 Å, 2 to 3 Sm at 2.29–3.08 Å, 0 to 1 Ca at 2.16–2.51 Å


# Tm3Cu4Sn4 polymorphs (±7 kJ/mol)

a) Immm, 227.3 Å³ per formula unit, energy above the lowest 174.9 kJ/mol
   Tm: 6 Cu at 2.95–3.05 Å, 6 Sn at 3.13 Å, 4 Tm at 3.90–4.69 Å
   Tm: 6 Sn at 2.83–3.11 Å, 4 Cu at 3.19 Å, 4 Tm at 4.10–4.69 Å
   Cu: 2 Cu at 2.64 Å, 4 Sn at 2.64–2.86 Å, 4 Tm at 2.95–3.19 Å
   Sn: 6 Cu at 2.84–2.86 Å, 4 Tm at 3.11–3.13 Å
   Sn: 2 Cu at 2.64 Å, 1 Sn at 2.68 Å, 5 Tm at 2.83–3.13 Å

b) C2/m, 216.7 Å³ per formula unit, energy above the lowest 0.0 kJ/mol
   Tm: 6 Sn at 3.00–3.13 Å, 8 Cu at 3.39–3.70 Å, 6 Tm at 3.81–4.37 Å
   Tm: 6 Cu at 3.03–3.26 Å, 8 Sn at 3.10–3.84 Å, 5 Tm at 3.78–4.37 Å
   Cu: 4 Sn at 2.60–2.67 Å, 3 Cu at 2.61–3.01 Å, 5 Tm at 3.03–3.70 Å
   Cu: 4 Sn at 2.57–2.73 Å, 1 Cu at 2.61 Å, 5 Tm at 3.06–3.39 Å
   Sn: 6 Cu at 2.60–2.73 Å, 5 Tm at 3.10–3.84 Å
   Sn: 2 Cu at 2.57–2.60 Å, 1 Sn at 2.79 Å, 6 Tm at 3.00–3.24 Å

c) Immm, 216.8 Å³ per formula unit, energy above the lowest 0.7 kJ/mol
   Tm: 6 Sn at 2.99–3.11 Å, 8 Cu at 3.55 Å, 6 Tm at 3.92–4.38 Å
   Tm: 6 Cu at 3.11–3.13 Å, 8 Sn at 3.11–3.64 Å, 5 Tm at 3.78–4.38 Å
   Cu: 4 Sn at 2.58–2.68 Å, 3 Cu at 2.61–3.26 Å, 5 Tm at 3.11–3.55 Å
   Sn: 6 Cu at 2.63–2.68 Å, 5 Tm at 3.11–3.64 Å
   Sn: 2 Cu at 2.58 Å, 1 Sn at 2.78 Å, 6 Tm at 2.99–3.21 Å


# Tm3Sn polymorphs (±0.6 kcal/mol)

1) I4/mmm, 105.6 Å³ per formula unit, energy above the lowest 1.2 kcal/mol
   Tm: 12 Tm at 3.21–4.54 Å, 4 Sn at 3.42 Å
   Tm: 4 Sn at 3.21 Å, 12 Tm at 3.42–4.54 Å
   Sn: 12 Tm at 3.21–3.42 Å
2) P6_3/mmc, 104.4 Å³ per formula unit, energy above the lowest 0.0 kcal/mol
   Tm: 12 Tm at 3.28–4.69 Å, 4 Sn at 3.31–3.33 Å
   Sn: 12 Tm at 3.31–3.33 Å


# Crystal structure (±0.05 eV/atom)

### MgTmSn
Space group I4/mmm (No. 139), 12 atoms in the conventional cell
Cell: a = 4.326 Å, c = 15.641 Å
Tm ×4 at 0.5000 0.5000 0.1666; neighbours 5 Sn at 3.08–3.09 Å, 4 Mg at 3.39 Å, 8 Tm at 4.02–4.33 Å
Mg ×4 at 0.0000 0.5000 0.5000; neighbours 4 Sn at 3.04 Å, 4 Mg at 3.06 Å, 4 Tm at 3.39 Å
Sn ×4 at 0.5000 0.5000 0.3633; neighbours 4 Mg at 3.04 Å, 5 Tm at 3.08–3.09 Å
Volume 73.2 Å³ per formula unit, formation energy -0.643 eV/atom
Same arrangement of atoms: MgDySn, MgPrSn, MgTbSn, MgErSn


# TmZSn (P6_3mc), Z = Cu, Ag and Au

| compound | a (Å) | c (Å) | volume per formula unit (Å³) | formation energy (eV/atom) |
| --- | --- | --- | --- | --- |
| TmCuSn | 4.453 | 7.133 | 61.2 | -0.714 |
| TmAgSn | 4.628 | 7.260 | 67.3 | -0.661 |
| TmAuSn | 4.587 | 7.279 | 66.3 | -0.888 |


# TmTaO4 polymorphs (±4 kJ/mol)

a) P2/c, 71.4 Å³ per formula unit, energy above the lowest 0.0 kJ/mol; a = 5.065 Å, b = 5.400 Å, c = 5.256 Å, β = 96.5 °
   Tm (0.500, 0.234, 0.750): 8 O at 2.25–2.50 Å
   Ta (0.000, 0.304, 0.250): 6 O at 1.87–2.19 Å
   O (0.234, 0.437, 0.005): 2 Ta at 1.98–2.19 Å, 2 Tm at 2.29–2.50 Å
   O (0.749, 0.919, 0.597): 1 Ta at 1.87 Å, 2 Tm at 2.25–2.31 Å
b) P2_1/c, 72.4 Å³ per formula unit, energy above the lowest 14.8 kJ/mol; a = 7.432 Å, b = 5.255 Å, c = 7.480 Å, β = 97.8 °
   Tm (0.853, 0.722, 0.112): 8 O at 2.19–2.80 Å
   Ta (0.664, 0.229, 0.317): 6 O at 1.90–2.06 Å
   O (0.570, 0.900, 0.187): 2 Ta at 1.96–2.06 Å, 1 Tm at 2.44 Å
   O (0.668, 0.378, 0.066): 2 Ta at 1.94–2.04 Å, 1 Tm at 2.27 Å
   O (0.826, 0.504, 0.383): 1 Ta at 1.90 Å, 3 Tm at 2.23–2.80 Å
   O (0.891, 0.011, 0.330): 1 Ta at 2.03 Å, 3 Tm at 2.19–2.49 Å
c) Cmc2_1, 76.8 Å³ per formula unit, energy above the lowest 64.1 kJ/mol; a = 3.815 Å, b = 15.039 Å, c = 5.354 Å
   Tm (0.500, 0.692, 0.125): 9 O at 2.20–3.20 Å
   Ta (0.500, 0.915, 0.188): 6 O at 1.86–2.13 Å
   O (0.500, 0.600, 0.753): 2 Ta at 1.95 Å, 1 Tm at 2.43 Å
   O (0.500, 0.797, 0.410): 1 Ta at 2.13 Å, 3 Tm at 2.20–2.23 Å
   O (0.500, 0.834, 0.908): 1 Ta at 1.93 Å, 3 Tm at 2.43–2.47 Å
   O (0.500, 0.975, 0.531): 2 Ta at 1.86–2.05 Å, 2 Tm at 3.20 Å


# Crystal structures (±0.05 eV/atom)

### Tm6Ta4Al43
Space group P6_3/mcm (No. 193), 106 atoms in the conventional cell
Cell: a = 11.015 Å, c = 17.653 Å
Tm ×12 at 0.0000 0.4699 0.0962
Ta ×2 at 0.0000 0.0000 0.0000
Ta ×6 at 0.0000 0.2729 0.2500
Al ×12 at 0.5934 0.4444 0.2500
Al ×12 at 0.0000 0.8408 0.6149
Al ×12 at 0.4942 0.2471 0.0000
Al ×6 at 0.0000 0.8514 0.2500
Al ×8 at 0.6667 0.3333 0.1246
Al ×12 at 0.0000 0.7429 0.0296
Al ×24 at 0.3962 0.2371 0.1614
Volume 927.5 Å³ per formula unit, formation energy -0.328 eV/atom

### Na5LiNi2C2P2O14
Space group Pm (No. 6), 26 atoms in the conventional cell
Cell: a = 5.070 Å, b = 6.565 Å, c = 8.663 Å, β = 92.38 °
Na ×1 at 0.7742 0.0000 0.9157
Na ×2 at 0.7445 0.7420 0.2649
Na ×2 at 0.2621 0.2429 0.7297
Li ×1 at 0.2251 0.5000 0.1047
Ni ×1 at 0.2229 0.0000 0.3431
Ni ×1 at 0.7856 0.5000 0.6517
P ×1 at 0.2853 0.5000 0.4111
P ×1 at 0.7239 0.0000 0.5828
C ×1 at 0.2836 0.0000 0.0606
C ×1 at 0.7017 0.5000 0.9463
O ×1 at 0.6134 0.5000 0.0824
O ×1 at 0.0549 0.0000 0.1198
O ×1 at 0.4868 0.0000 0.1550
O ×1 at 0.8609 0.0000 0.4297
O ×1 at 0.5858 0.5000 0.4466
O ×1 at 0.4220 0.0000 0.5497
O ×1 at 0.1450 0.5000 0.5635
O ×1 at 0.5364 0.5000 0.8285
O ×1 at 0.9505 0.5000 0.9225
O ×1 at 0.3085 0.0000 0.9151
O ×2 at 0.2099 0.6847 0.3084
O ×2 at 0.8002 0.1872 0.6826
Volume 288.1 Å³ per formula unit, formation energy -2.146 eV/atom

### Tl2Ba2Mo3O10
Space group Pm (No. 6), 17 atoms in the conventional cell
Cell: a = 3.844 Å, b = 3.865 Å, c = 17.185 Å, β = 93.72 °
Ba ×1 at 0.8151 0.5000 0.7211
Ba ×1 at 0.0586 0.0000 0.2854
Tl ×1 at 0.2173 0.0000 0.5683
Tl ×1 at 0.7188 0.5000 0.4353
Mo ×1 at 0.5351 0.5000 0.1489
Mo ×1 at 0.3464 0.0000 0.8606
Mo ×1 at 0.3636 0.0000 0.9986
O ×1 at 0.5197 0.0000 0.1484
O ×1 at 0.5144 0.5000 0.2598
O ×1 at 0.0099 0.5000 0.1514
O ×1 at 0.3407 0.0000 0.4530
O ×1 at 0.8965 0.0000 0.0043
O ×1 at 0.8513 0.0000 0.8482
O ×1 at 0.3165 0.0000 0.6886
O ×1 at 0.3520 0.5000 0.8376
O ×1 at 0.8733 0.5000 0.5666
O ×1 at 0.4281 0.5000 0.0309
Volume 254.8 Å³ per formula unit, formation energy -1.856 eV/atom

### MgLaAg
Space group P-62m (No. 189), 9 atoms in the conventional cell
Cell: a = 7.928 Å, c = 4.273 Å
La ×3 at 0.4146 0.4146 0.5000
Mg ×3 at 0.7619 0.7619 0.0000
Ag ×2 at 0.6667 0.3333 0.0000
Ag ×1 at 0.0000 0.0000 0.5000
Volume 77.5 Å³ per formula unit, formation energy -0.243 eV/atom

### LiMnP2O7
Space group P2_1/c (No. 14), 44 atoms in the conventional cell
Cell: a = 7.136 Å, b = 8.028 Å, c = 9.029 Å, β = 107.39 °
Li ×4 at 0.2743 0.5509 0.3227
Mn ×4 at 0.2666 0.0098 0.2541
P ×4 at 0.1025 0.2669 0.4519
P ×4 at 0.3070 0.7029 0.0581
O ×4 at 0.7591 0.6405 0.0828
O ×4 at 0.0548 0.4156 0.3459
O ×4 at 0.0947 0.6600 0.0738
O ×4 at 0.3044 0.8144 0.3895
O ×4 at 0.1784 0.1938 0.1230
O ×4 at 0.4325 0.5868 0.1762
O ×4 at 0.6603 0.3892 0.4062
Volume 123.4 Å³ per formula unit, formation energy -2.451 eV/atom

### Cr3N2
Space group P-3m1 (No. 164), 10 atoms in the conventional cell
Cell: a = 2.841 Å, c = 13.734 Å
Cr ×2 at 0.3333 0.6667 0.9114
Cr ×2 at 0.6667 0.3333 0.4189
Cr ×2 at 0.0000 0.0000 0.7390
N ×1 at 0.0000 0.0000 0.0000
N ×1 at 0.0000 0.0000 0.5000
N ×2 at 0.6667 0.3333 0.8214
Volume 48.0 Å³ per formula unit, formation energy -0.400 eV/atom

### Li3Cr3SiO8
Space group P2/m (No. 10), 15 atoms in the conventional cell
Cell: a = 4.929 Å, b = 5.681 Å, c = 5.029 Å, β = 108.08 °
Li ×1 at 0.5000 0.5000 0.5000
Li ×2 at 0.0000 0.2353 0.5000
Cr ×1 at 0.0000 0.5000 0.0000
Cr ×2 at 0.5000 0.2453 0.0000
Si ×1 at 0.0000 0.0000 0.0000
O ×2 at 0.7697 0.0000 0.2065
O ×2 at 0.7334 0.5000 0.2290
O ×4 at 0.7813 0.2332 0.7918
Volume 133.9 Å³ per formula unit, formation energy -2.517 eV/atom

### Li7Mn5O12
Space group C2/m (No. 12), 48 atoms in the conventional cell
Cell: a = 5.426 Å, b = 2.799 Å, c = 28.425 Å, β = 94.79 °
Li ×4 at 0.5852 0.5000 0.9281
Li ×4 at 0.5442 0.0000 0.2447
Li ×4 at 0.6801 0.5000 0.4150
Li ×2 at 0.5000 0.0000 0.0000
Mn ×4 at 0.7843 0.0000 0.8388
Mn ×4 at 0.3564 0.5000 0.3307
Mn ×2 at 0.5000 0.0000 0.5000
O ×4 at 0.4419 0.0000 0.8758
O ×4 at 0.2133 0.0000 0.0362
O ×4 at 0.3601 0.5000 0.2012
O ×4 at 0.5025 0.0000 0.3701
O ×4 at 0.6481 0.5000 0.5390
O ×4 at 0.7943 0.0000 0.7078
Volume 215.1 Å³ per formula unit, formation energy -2.016 eV/atom


# TmCuTe2 polymorphs (±0.6 kcal/mol)

1) P-3m1, 100.8 Å³ per formula unit, relative energy 4.6 kcal/mol
   Tm: 6 Te at 3.01 Å, 2 Cu at 3.31 Å, 6 Tm at 4.19 Å
   Cu: 6 Te at 2.86 Å, 2 Tm at 3.31 Å
   Te: 3 Cu at 2.86 Å, 3 Tm at 3.01 Å

2) P3m1, 109.6 Å³ per formula unit, relative energy 0.0 kcal/mol
   Tm: 6 Te at 2.98–3.09 Å, 3 Cu at 3.60 Å, 6 Tm at 4.30 Å
   Cu: 4 Te at 2.59 Å, 3 Tm at 3.60 Å
   Te: 1 Cu at 2.59 Å, 3 Tm at 2.98 Å
   Te: 3 Cu at 2.60 Å, 3 Tm at 3.09 Å


# Lowest-energy products of mixtures of solids, 0 K

Tm2Te3 + CaTe: no products of lower energy found

SbF3 + V -> Sb + VF3
Formation energies (kcal/mol): SbF3 -223; V 0; Sb 0; VF3 -292.
ΔE = 1×(0) + 1×(-292) − 1×(-223) − 1×(0) = -69 ± 2 kcal/mol

OsBr4 + HBr: no products of lower energy found

ZnSe + ZrSe2: no products of lower energy found

CeN + Hf3N4: no products of lower energy found

4 Yb2S3 + 4 CuS -> S + Yb4S7 + 4 CuYbS2
Formation energies (kcal/mol): Yb2S3 -235.8; CuS -13.0; S 0.0; Yb4S7 -471.8; CuYbS2 -134.3.
ΔE = 1×(0.0) + 1×(-471.8) + 4×(-134.3) − 4×(-235.8) − 4×(-13.0) ≈ -14 ± 20 kcal/mol

AcBr3 + AuBr3: no products of lower energy found

2 PBr3 + 3 Hg -> 2 P + 3 HgBr2
Formation energies (kcal/mol): PBr3 -38; Hg 0; P 0; HgBr2 -39.
ΔE = 2×(0) + 3×(-39) − 2×(-38) − 3×(0) = -41 ± 5 kcal/mol


# Crystal structure (±0.7 kcal/mol per atom)

TmBiTe3
Space group R3m (No. 160), 15 atoms in the conventional cell
Cell: a = 4.317 Å, c = 30.735 Å
Tm ×3 at 0.0000 0.0000 0.6010; neighbours 6 Te at 2.97–3.10 Å, 6 Tm at 4.32 Å
Bi ×3 at 0.0000 0.0000 0.4004; neighbours 6 Te at 3.02–3.35 Å
Te ×3 at 0.3333 0.6667 0.6609; neighbours 3 Tm at 3.10 Å, 3 Bi at 3.35 Å
Te ×3 at 0.3333 0.6667 0.4557; neighbours 3 Bi at 3.02 Å
Te ×3 at 0.6667 0.3333 0.5486; neighbours 3 Tm at 2.97 Å
Volume 165.4 Å³ per formula unit, formation energy -101 kcal/mol
Same arrangement of atoms: SmBiTe3, YBiTe3, LuBiTe3, DySbTe3